## Crystal structure (computed, ±5 kJ/mol per atom)

### Pr2NiGa7
Space group P4mm (No. 99), 10 atoms in the conventional cell
Cell: a = 4.226 Å, c = 10.438 Å
Pr ×1 at 0.0000 0.0000 0.9979
Pr ×1 at 0.5000 0.5000 0.4839
Ga ×2 at 0.0000 0.5000 0.2342
Ga ×2 at 0.5000 0.0000 0.7551
Ga ×1 at 0.0000 0.0000 0.6155
Ga ×1 at 0.0000 0.0000 0.3832
Ga ×1 at 0.5000 0.5000 0.9101
Ni ×1 at 0.5000 0.5000 0.1307
Volume 186.4 Å³ per formula unit, formation energy -627 kJ/mol